Crystal structure (calculated, ±3 kJ/mol per atom)

### Cu8O7
Space group C2 (No. 5), 30 atoms in the conventional cell
Cell: a = 9.738 Å, b = 6.271 Å, c = 6.417 Å, β = 128.97 °
Cu ×4 at 0.2533 0.4974 0.2511; neighbours 4 O at 1.92–1.98 Å
Cu ×4 at 0.0097 0.7530 0.2528; neighbours 5 O at 1.96–2.35 Å
Cu ×4 at 0.7669 0.4934 0.2541; neighbours 3 O at 1.89–2.04 Å
Cu ×4 at 0.9905 0.2449 0.2331; neighbours 3 O at 1.91–2.04 Å
O ×4 at 0.2556 0.2425 0.0704; neighbours 4 Cu at 1.92–1.98 Å
O ×2 at 0.5000 0.4266 0.5000; neighbours 4 Cu at 1.92–1.97 Å
O ×4 at 0.7719 0.2581 0.4426; neighbours 4 Cu at 1.89–2.02 Å
O ×2 at 0.5000 0.0610 0.0000; neighbours 4 Cu at 1.96 Å
O ×2 at 0.0000 0.0334 0.0000; neighbours 6 Cu at 2.04–2.35 Å
Volume 152.4 Å³ per formula unit, formation energy -905 kJ/mol